Polymorphs of VH6O3F3 (calculated, ±7 meV/atom)

1) P1, 171.3 Å³ per formula unit, relative energy 1002 meV/atom
   V: 3 F at 1.72–2.38 Å, 3 O at 1.76–1.82 Å
   H: 0 to 1 H at 0.74 Å
   O: 0 to 1 O at 1.42 Å, 1 V at 1.76–1.82 Å, 0 to 1 F at 1.44 Å
   F: 0 to 1 O at 1.44 Å, 1 V at 1.72–2.38 Å
2) R3m, 120.4 Å³ per formula unit, relative energy 0 meV/atom
   V: 3 F at 1.92 Å, 3 O at 2.01 Å
   H: 1 O at 0.98 Å
   O: 2 H at 0.98 Å, 1 V at 2.01 Å
   F: 1 V at 1.92 Å
3) P1, 183.4 Å³ per formula unit, relative energy 753 meV/atom
   V: 1 O at 1.56 Å, 3 F at 1.72 Å
   H: 0 to 1 H at 0.74 Å
   O: 0 to 1 V at 1.56 Å, 0 to 1 O at 1.21 Å
   F: 1 V at 1.72 Å
4) P1, 186.6 Å³ per formula unit, relative energy 754 meV/atom
   V: 1 O at 1.56 Å, 3 F at 1.72 Å
   H: 0 to 1 H at 0.74 Å
   O: 0 to 1 V at 1.56 Å, 0 to 1 O at 1.21 Å
   F: 1 V at 1.72 Å

---

Polymorphs of V3H2O8 (±2 kcal/mol)

A) P2_1/c, 138.8 Å³ per formula unit, relative energy 23.4 kcal/mol
   V: 5 to 6 O at 1.59–2.26 Å
   H: 1 O at 0.97 Å
   O: 1 to 4 V at 1.59–2.26 Å, 0 to 1 H at 0.97 Å
B) P2_1/c, 138.1 Å³ per formula unit, relative energy 0.0 kcal/mol
   V: 6 O at 1.58–2.69 Å
   H: 1 O at 0.97 Å
   O: 1 to 4 V at 1.58–2.69 Å, 0 to 2 H at 0.97 Å
C) Pna2_1, 135.6 Å³ per formula unit, relative energy 22.0 kcal/mol
   V: 5 to 6 O at 1.58–2.30 Å
   H: 1 O at 0.98 Å
   O: 1 to 4 V at 1.58–2.30 Å, 0 to 1 H at 0.98 Å